# Crystal structure (computed, from a machine-learned potential, ±5 kJ/mol per atom)

NdRh3B2
Space group P6/mmm (No. 191), 6 atoms in the conventional cell
Cell: a = 5.423 Å, c = 3.108 Å
Nd ×1 at 0.0000 0.0000 0.0000; neighbours 2 Nd at 3.11 Å, 12 Rh at 3.13 Å, 6 B at 3.13 Å
B ×2 at 0.6667 0.3333 0.0000; neighbours 6 Rh at 2.21 Å, 3 Nd at 3.13 Å
Rh ×3 at 0.5000 0.0000 0.5000; neighbours 4 B at 2.21 Å, 6 Rh at 2.71–3.11 Å, 4 Nd at 3.13 Å
Volume 79.1 Å³ per formula unit, formation energy -401 kJ/mol